## Relaxed crystal structures (computed, ±5 kJ/mol per atom)

Th3S
Space group Pm-3m (No. 221), 4 atoms in the conventional cell
Cell: a = 4.725 Å
Th ×3 at 0.5000 0.0000 0.0000; neighbours 4 S at 3.34 Å
S ×1 at 0.5000 0.5000 0.5000; neighbours 12 Th at 3.34 Å
Volume 105.5 Å³ per formula unit, formation energy -82 kJ/mol
Same arrangement of atoms: Ge3Sb

NbRuIn
Space group Cm (No. 8), 6 atoms in the conventional cell
Cell: a = 6.470 Å, b = 4.721 Å, c = 4.088 Å, β = 113.03 °
Nb ×2 at 0.4746 0.5000 0.0268; neighbours 4 Ru at 2.31–2.83 Å, 6 In at 2.87–3.46 Å, 6 Nb at 4.00–4.09 Å
In ×2 at 0.0404 0.5000 0.4559; neighbours 4 Ru at 2.73 Å, 6 Nb at 2.87–3.46 Å
Ru ×2 at 0.7349 0.5000 0.7673; neighbours 4 Nb at 2.31–2.83 Å, 4 In at 2.73 Å
Volume 57.5 Å³ per formula unit, formation energy 29 kJ/mol

Eu3Tc
Space group Immm (No. 71), 8 atoms in the conventional cell
Cell: a = 5.363 Å, b = 5.450 Å, c = 7.657 Å
Eu ×4 at 0.0000 0.0000 0.2475; neighbours 4 Tc at 3.28–3.34 Å, 10 Eu at 3.31–3.87 Å
Eu ×2 at 0.5000 0.0000 0.5000; neighbours 8 Eu at 3.31 Å, 6 Tc at 3.82 Å
Tc ×2 at 0.0000 0.5000 0.5000; neighbours 14 Eu at 3.28–3.83 Å
Volume 111.9 Å³ per formula unit, formation energy 232 kJ/mol

KGdTe4
Space group P4/nbm (No. 125), 12 atoms in the conventional cell, origin choice 2
Cell: a = 6.815 Å, c = 8.582 Å
K ×2 at 0.7500 0.7500 0.0000; neighbours 8 Te at 3.59 Å, 2 Gd at 4.29 Å, 4 K at 4.82 Å
Gd ×2 at 0.7500 0.7500 0.5000; neighbours 8 Te at 3.19 Å, 2 K at 4.29 Å, 4 Gd at 4.82 Å
Te ×8 at 0.1058 0.6058 0.2872; neighbours 1 Te at 2.78 Å, 2 Gd at 3.19 Å, 2 K at 3.59 Å
Volume 199.3 Å³ per formula unit, formation energy -636 kJ/mol
Same arrangement of atoms: RbPrTe4, RbGdTe4, KPrTe4, KNdTe4